## Y2ZnM in Fm-3m (No. 225): M = Al, In and Tl (calculated, machine-learned potential, ±0.05 eV per atom)

compound  a (Å)  volume per formula unit (Å³)  M–Y distance (Å)  formation energy (eV per formula unit)
Y2ZnAl    7.156  91.6                          3.10              -1.76
Y2ZnIn    7.297  97.1                          3.16              -2.00
Y2ZnTl    7.321  98.1                          3.17              -1.85